Crystal structure (calculated, from a machine-learned potential, ±0.03 eV per atom)

Li2Ba5Te3O15
Space group I4/m (No. 87), 100 atoms in the conventional cell
Cell: a = 13.001 Å, c = 8.093 Å
Ba ×4 at 0.0000 0.5000 0.2500
Ba ×16 at 0.2948 0.3954 0.7545
Li ×8 at 0.9055 0.6972 0.5000
Te ×8 at 0.8055 0.4018 0.5000
Te ×2 at 0.5000 0.5000 0.0000
Te ×2 at 0.0000 0.0000 0.0000
O ×16 at 0.7936 0.4050 0.2672
O ×4 at 0.0000 0.0000 0.2427
O ×8 at 0.7492 0.2671 0.5000
O ×8 at 0.0435 0.1395 0.0000
O ×8 at 0.9540 0.8629 0.5000
O ×8 at 0.1597 0.4568 0.5000
O ×8 at 0.8563 0.5572 0.0000
Volume 342.0 Å³ per formula unit, formation energy -58.72 eV per formula unit